## Mixtures of solids and their lowest-energy products at 0 K (computed)

3 PdO + 2 Mn -> 3 Pd + Mn2O3   -6.71 ± 0.16 eV
NiS + 2 PuS2 -> NiS2 + Pu2S3   -0.33 ± 0.18 eV
HoI3 + Ag: no products of lower energy found